## Relaxed crystal structures (calculated, from a machine-learned potential, ±0.03 eV/atom)

### TbAs2O2
Space group P1 (No. 1), 20 atoms in the conventional cell
Cell: a = 6.662 Å, b = 7.752 Å, c = 8.118 Å, α = 80.51 °, β = 71.53 °, γ = 65.28 °
Tb ×1 at 0.8139 0.2873 0.3292; neighbours 5 O at 2.11–2.55 Å
Tb ×1 at 0.3726 0.5225 0.8095; neighbours 4 O at 2.19–2.31 Å, 2 As at 3.06 Å
Tb ×1 at 0.9310 0.3175 0.7152; neighbours 4 O at 2.20–2.45 Å, 3 As at 2.95–3.31 Å
Tb ×1 at 0.9140 0.7708 0.1814; neighbours 4 O at 2.08–2.33 Å, 2 As at 3.28–3.33 Å
As ×1 at 0.7264 0.8099 0.6021; neighbours 1 O at 1.83 Å, 2 As at 2.48–2.52 Å
As ×1 at 0.2538 0.3799 0.2920; neighbours 1 O at 1.85 Å, 2 As at 2.43–2.85 Å
As ×1 at 0.4482 0.8015 0.0719; neighbours 1 O at 1.78 Å, 2 As at 2.49 Å
As ×1 at 0.5763 0.1493 0.0083; neighbours 3 As at 2.48–2.85 Å, 3 Tb at 3.06–3.31 Å
As ×1 at 0.8741 0.9534 0.7645; neighbours 1 O at 1.79 Å, 2 As at 2.48 Å, 1 Tb at 2.95 Å
As ×1 at 0.2840 0.1056 0.9113; neighbours 1 O at 1.81 Å, 2 As at 2.48 Å
As ×1 at 0.3709 0.8109 0.3930; neighbours 1 O at 1.83 Å, 2 As at 2.50 Å
As ×1 at 0.1497 0.6038 0.5110; neighbours 3 As at 2.43–2.52 Å, 3 Tb at 3.08–3.33 Å
O ×1 at 0.6648 0.6237 0.7522; neighbours 1 As at 1.83 Å, 2 Tb at 2.28 Å
O ×1 at 0.1095 0.2335 0.4438; neighbours 1 As at 1.85 Å, 2 Tb at 2.20–2.29 Å
O ×1 at 0.3098 0.6495 0.0681; neighbours 1 As at 1.78 Å, 2 Tb at 2.31 Å
O ×1 at 0.8772 0.9999 0.3075; neighbours 2 Tb at 2.08–2.11 Å
O ×1 at 0.0106 0.7478 0.8872; neighbours 1 As at 1.79 Å, 2 Tb at 2.27–2.29 Å
O ×1 at 0.9991 0.2795 0.0015; neighbours 1 As at 1.81 Å, 2 Tb at 2.45–2.55 Å
O ×1 at 0.6607 0.6266 0.3329; neighbours 1 As at 1.83 Å, 2 Tb at 2.33–2.39 Å
O ×1 at 0.6534 0.3272 0.6175; neighbours 3 Tb at 2.19–2.26 Å
Volume 90.3 Å³ per formula unit, formation energy -1.728 eV/atom

### Zn2TbAsO2
Space group P-3m1 (No. 164), 6 atoms in the conventional cell
Cell: a = 3.769 Å, c = 8.019 Å
Tb ×1 at 0.0000 0.0000 0.0000; neighbours 6 O at 2.37 Å
Zn ×2 at 0.3333 0.6667 0.6456; neighbours 1 O at 1.92 Å, 3 As at 2.47 Å
As ×1 at 0.0000 0.0000 0.5000; neighbours 6 Zn at 2.47 Å
O ×2 at 0.6667 0.3333 0.1155; neighbours 1 Zn at 1.92 Å, 3 Tb at 2.37 Å
Volume 98.7 Å³ per formula unit, formation energy -1.916 eV/atom

### As2TeO4
Space group P1 (No. 1), 42 atoms in the conventional cell
Cell: a = 4.156 Å, b = 5.464 Å, c = 33.725 Å, α = 87.65 °, β = 90.00 °, γ = 89.74 °
Te ×1 at 0.0382 0.0977 0.0196; neighbours 1 O at 2.04 Å, 1 As at 2.62 Å
Te ×1 at 0.3870 0.9044 0.8926; neighbours 1 O at 2.36 Å, 3 As at 2.68–2.82 Å
Te ×1 at 0.8735 0.9024 0.7911; neighbours 2 As at 2.70 Å
Te ×1 at 0.6703 0.9260 0.6769; neighbours 1 O at 2.01 Å, 1 As at 2.59 Å
Te ×1 at 0.2716 0.9768 0.5723; neighbours 1 O at 2.26 Å, 3 As at 2.71–2.91 Å
Te ×1 at 0.8766 0.1931 0.4747; neighbours 2 As at 2.63 Å
As ×1 at 0.6879 0.4734 0.9953; neighbours 2 O at 1.83 Å, 1 Te at 2.62 Å
As ×1 at 0.8725 0.2165 0.9114; neighbours 1 O at 1.82 Å, 2 Te at 2.74–2.82 Å
As ×1 at 0.3731 0.1472 0.8220; neighbours 3 Te at 2.68–2.71 Å
As ×1 at 0.2222 0.3370 0.7073; neighbours 3 O at 1.81–1.84 Å
As ×1 at 0.7979 0.2014 0.6144; neighbours 3 Te at 2.59–2.91 Å
As ×1 at 0.2567 0.3944 0.5262; neighbours 1 O at 1.85 Å, 2 Te at 2.63–2.71 Å
As ×1 at 0.9551 0.5927 0.4290; neighbours 2 O at 1.81–1.83 Å, 1 Te at 2.64 Å
As ×1 at 0.3017 0.1310 0.3459; neighbours 3 O at 1.79–1.82 Å
As ×1 at 0.0679 0.6501 0.2609; neighbours 3 O at 1.79–1.87 Å
As ×1 at 0.3910 0.0786 0.2014; neighbours 3 O at 1.78–1.84 Å
As ×1 at 0.3763 0.2273 0.1145; neighbours 3 O at 1.77–1.80 Å
As ×1 at 0.8437 0.6288 0.0882; neighbours 3 O at 1.77–1.83 Å
O ×1 at 0.0474 0.6580 0.9849; neighbours 1 O at 1.49 Å, 1 As at 1.83 Å
O ×1 at 0.9010 0.8991 0.9727; neighbours 1 O at 1.49 Å, 1 Te at 2.04 Å
O ×1 at 0.8409 0.4277 0.8682; neighbours 1 O at 1.47 Å, 1 As at 1.82 Å
O ×1 at 0.8627 0.6734 0.8840; neighbours 1 O at 1.47 Å, 1 Te at 2.36 Å
O ×1 at 0.5153 0.3868 0.7456; neighbours 1 O at 1.56 Å, 1 As at 1.81 Å
O ×1 at 0.4503 0.4504 0.6635; neighbours 1 O at 1.47 Å, 1 As at 1.84 Å
O ×1 at 0.3431 0.7028 0.6536; neighbours 1 O at 1.47 Å, 1 Te at 2.01 Å
O ×1 at 0.2923 0.6104 0.7353; neighbours 1 O at 1.56 Å, 1 As at 1.83 Å
O ×1 at 0.9383 0.5382 0.5561; neighbours 1 O at 1.48 Å, 1 As at 1.85 Å
O ×1 at 0.9235 0.7775 0.5337; neighbours 1 O at 1.48 Å, 1 Te at 2.26 Å
O ×1 at 0.3505 0.5220 0.4083; neighbours 1 O at 1.54 Å, 1 As at 1.83 Å
O ×1 at 0.3540 0.6743 0.4456; neighbours 1 O at 1.54 Å, 1 As at 1.81 Å
O ×1 at 0.9758 0.9192 0.3456; neighbours 1 O at 1.55 Å, 1 As at 1.79 Å
O ×1 at 0.9994 0.0737 0.3831; neighbours 1 O at 1.55 Å, 1 As at 1.80 Å
O ×1 at 0.3294 0.5174 0.2982; neighbours 1 O at 1.49 Å, 1 As at 1.79 Å
O ×1 at 0.0863 0.3956 0.3246; neighbours 1 O at 1.49 Å, 1 As at 1.82 Å
O ×1 at 0.0938 0.1321 0.2403; neighbours 1 O at 1.48 Å, 1 As at 1.83 Å
O ×1 at 0.2439 0.9567 0.2696; neighbours 1 O at 1.48 Å, 1 As at 1.87 Å
O ×1 at 0.3554 0.5990 0.2212; neighbours 1 O at 1.48 Å, 1 As at 1.82 Å
O ×1 at 0.2192 0.7774 0.1916; neighbours 1 O at 1.48 Å, 1 As at 1.84 Å
O ×1 at 0.5454 0.5195 0.1225; neighbours 2 As at 1.78 Å
O ×1 at 0.1627 0.2058 0.1610; neighbours 2 As at 1.78–1.80 Å
O ×1 at 0.0457 0.3327 0.0853; neighbours 2 As at 1.77–1.83 Å
O ×1 at 0.6105 0.5844 0.0453; neighbours 2 As at 1.77–1.84 Å
Volume 127.5 Å³ per formula unit, formation energy -0.305 eV/atom

### As2Te3O11
Space group P-1 (No. 2), 32 atoms in the conventional cell
Cell: a = 6.528 Å, b = 7.641 Å, c = 10.272 Å, α = 68.45 °, β = 88.90 °, γ = 77.13 °
Te ×2 at 0.6855 0.7724 0.4816; neighbours 5 O at 1.89–2.23 Å
Te ×2 at 0.7910 0.3380 0.2040; neighbours 5 O at 1.88–2.26 Å
Te ×2 at 0.7703 0.9499 0.1541; neighbours 5 O at 1.93–2.10 Å
As ×2 at 0.3143 0.2929 0.1117; neighbours 4 O at 1.67–1.71 Å
As ×2 at 0.1904 0.7198 0.3931; neighbours 4 O at 1.67–1.70 Å
O ×2 at 0.1998 0.4089 0.9453; neighbours 1 As at 1.71 Å, 1 Te at 1.99 Å
O ×2 at 0.7416 0.0358 0.3102; neighbours 3 Te at 1.93–2.26 Å
O ×2 at 0.4732 0.4150 0.1510; neighbours 1 As at 1.68 Å, 1 Te at 2.05 Å
O ×2 at 0.7030 0.7168 0.3166; neighbours 2 Te at 1.89–2.07 Å
O ×2 at 0.0882 0.8396 0.2273; neighbours 1 As at 1.68 Å, 1 Te at 2.10 Å
O ×2 at 0.0043 0.6902 0.5119; neighbours 1 As at 1.70 Å, 1 Te at 2.03 Å
O ×2 at 0.8309 0.2203 0.0705; neighbours 2 Te at 1.88–2.05 Å
O ×2 at 0.4455 0.0756 0.1141; neighbours 1 As at 1.68 Å, 1 Te at 2.10 Å
O ×2 at 0.3476 0.8317 0.4437; neighbours 1 As at 1.67 Å, 1 Te at 2.16 Å
O ×2 at 0.1279 0.2767 0.2269; neighbours 1 As at 1.67 Å, 1 Te at 2.14 Å
O ×2 at 0.3281 0.4981 0.4045; neighbours 1 As at 1.69 Å, 1 Te at 1.99 Å
Volume 231.7 Å³ per formula unit, formation energy -1.241 eV/atom

### Ti3As4O16
Space group P2_1/c (No. 14), 46 atoms in the conventional cell
Cell: a = 8.615 Å, b = 4.793 Å, c = 15.161 Å, β = 108.35 °
Ti ×4 at 0.8139 0.4731 0.6271; neighbours 5 O at 1.79–2.10 Å
Ti ×2 at 0.5000 0.0000 0.5000; neighbours 6 O at 1.87–2.10 Å
As ×4 at 0.9282 0.0183 0.3593; neighbours 4 O at 1.60–1.74 Å
As ×4 at 0.5725 0.4396 0.3910; neighbours 4 O at 1.60–1.80 Å
O ×4 at 0.1871 0.4792 0.2539; neighbours 1 As at 1.70 Å, 1 Ti at 1.82 Å
O ×4 at 0.3205 0.7957 0.0012; neighbours 1 As at 1.74 Å, 2 Ti at 2.10 Å
O ×4 at 0.6349 0.3571 0.3057; neighbours 1 As at 1.60 Å
O ×4 at 0.8901 0.3803 0.1467; neighbours 1 As at 1.73 Å, 1 Ti at 1.81 Å
O ×4 at 0.5270 0.7219 0.9046; neighbours 1 As at 1.70 Å, 1 Ti at 1.87 Å
O ×4 at 0.8529 0.6192 0.9334; neighbours 1 As at 1.60 Å
O ×4 at 0.3911 0.2777 0.4026; neighbours 1 As at 1.80 Å, 2 Ti at 1.99–2.06 Å
O ×4 at 0.9955 0.6438 0.6215; neighbours 1 As at 1.74 Å, 1 Ti at 1.79 Å
Volume 297.1 Å³ per formula unit, formation energy -1.912 eV/atom

### TiAs2O7
Space group C2/c (No. 15), 40 atoms in the conventional cell
Cell: a = 6.849 Å, b = 7.908 Å, c = 9.416 Å, β = 104.08 °
Ti ×4 at 0.0000 0.0000 0.0000; neighbours 6 O at 1.91–1.96 Å
As ×8 at 0.6944 0.8673 0.1984; neighbours 4 O at 1.66–1.74 Å
O ×8 at 0.6059 0.6816 0.1302; neighbours 1 As at 1.66 Å, 1 Ti at 1.91 Å
O ×8 at 0.2424 0.0071 0.9239; neighbours 1 As at 1.66 Å, 1 Ti at 1.96 Å
O ×8 at 0.3715 0.6611 0.8528; neighbours 1 As at 1.67 Å, 1 Ti at 1.93 Å
O ×4 at 0.5000 0.9721 0.2500; neighbours 2 As at 1.74 Å
Volume 123.7 Å³ per formula unit, formation energy -1.969 eV/atom